## Crystal structure (computed, ±0.7 kcal/mol per atom)

### Ba2MgNi3YO8
Space group Pm (No. 6), 15 atoms in the conventional cell
Cell: a = 3.847 Å, b = 3.841 Å, c = 14.728 Å, β = 90.21 °
Ba ×1; neighbours 8 O at 2.72–2.91 Å
Ba ×1; neighbours 12 O at 2.73–3.35 Å
Y ×1; neighbours 8 O at 2.38 Å
Mg ×1; neighbours 4 O at 1.97 Å
Ni ×1; neighbours 5 O at 1.96 Å
Ni ×1; neighbours 5 O at 1.98–2.01 Å
Ni ×1; neighbours 5 O at 1.96–2.00 Å
O ×1; neighbours 2 Ni at 1.96 Å, 2 Y at 2.38 Å, 2 Ba at 2.91 Å
O ×1; neighbours 2 Ni at 1.96 Å, 2 Y at 2.38 Å, 2 Ba at 2.91 Å
O ×1; neighbours 2 Mg at 1.97 Å, 2 Ni at 1.98 Å, 2 Ba at 3.32 Å
O ×1; neighbours 1 Ni at 1.97 Å, 4 Ba at 2.72 Å
O ×1; neighbours 2 Ni at 1.96 Å, 2 Y at 2.39 Å, 2 Ba at 2.89 Å
O ×1; neighbours 2 Ni at 1.96 Å, 2 Y at 2.39 Å, 2 Ba at 2.88 Å
O ×1; neighbours 2 Ni at 2.00 Å, 4 Ba at 2.73 Å
O ×1; neighbours 2 Mg at 1.97 Å, 2 Ni at 1.98 Å, 2 Ba at 3.35 Å
Volume 217.6 Å³ per formula unit, formation energy -777 kcal/mol